Relaxed crystal structures (computed, ±1.2 kcal/mol per atom)

### Mg21Zn25
Space group R-3c (No. 167), 276 atoms in the conventional cell
Cell: a = 25.403 Å, c = 8.629 Å
Mg ×18; neighbours 4 Zn at 2.87–2.90 Å, 8 Mg at 3.06–3.23 Å
Mg ×36; neighbours 8 Zn at 2.93–3.20 Å, 6 Mg at 2.95–3.40 Å
Mg ×36; neighbours 12 Zn at 3.00–3.14 Å, 4 Mg at 3.03–3.18 Å
Mg ×36; neighbours 7 Zn at 2.89–2.97 Å, 7 Mg at 3.03–3.52 Å
Zn ×36; neighbours 5 Zn at 2.57–2.64 Å, 7 Mg at 2.89–3.20 Å
Zn ×18; neighbours 4 Zn at 2.63–2.70 Å, 8 Mg at 2.87–3.08 Å
Zn ×36; neighbours 5 Zn at 2.60–2.70 Å, 7 Mg at 2.91–3.10 Å
Zn ×36; neighbours 5 Zn at 2.54–2.64 Å, 7 Mg at 2.96–3.14 Å
Zn ×18; neighbours 6 Zn at 2.60–2.66 Å, 6 Mg at 3.00–3.06 Å
Zn ×6; neighbours 6 Zn at 2.65 Å, 6 Mg at 3.00 Å
Volume 803.8 Å³ per formula unit, formation energy -104 kcal/mol

---

### Mg2Zn
Space group C2/m (No. 12), 12 atoms in the conventional cell
Cell: a = 11.438 Å, b = 3.109 Å, c = 6.943 Å, β = 106.85 °
Mg ×4; neighbours 3 Zn at 2.85–2.90 Å, 9 Mg at 3.11–3.19 Å
Mg ×4; neighbours 4 Zn at 2.88–2.91 Å, 8 Mg at 3.11–3.42 Å
Zn ×4; neighbours 2 Zn at 2.77 Å, 7 Mg at 2.85–2.91 Å
Volume 59.1 Å³ per formula unit, formation energy -1 kcal/mol

---

### Mg3Zn
Space group Imm2 (No. 44), 8 atoms in the conventional cell
Cell: a = 3.147 Å, b = 9.858 Å, c = 5.234 Å
Mg ×2; neighbours 4 Zn at 2.92–3.19 Å, 8 Mg at 3.05–3.15 Å
Mg ×4; neighbours 3 Zn at 2.88–3.22 Å, 9 Mg at 3.05–3.15 Å
Zn ×2; neighbours 10 Mg at 2.88–3.22 Å
Volume 81.2 Å³ per formula unit, formation energy 0 kcal/mol

---

### Mg4Zn7
Space group C2/m (No. 12), 110 atoms in the conventional cell
Cell: a = 25.784 Å, b = 5.175 Å, c = 14.139 Å, β = 102.70 °
Mg ×4; neighbours 10 Zn at 3.01–3.06 Å, 5 Mg at 3.11–3.43 Å
Mg ×4; neighbours 12 Zn at 2.95–3.16 Å, 4 Mg at 2.95–3.16 Å
Mg ×4; neighbours 12 Zn at 3.03–3.06 Å, 4 Mg at 3.18–3.20 Å
Mg ×4; neighbours 8 Zn at 2.91–3.10 Å, 7 Mg at 2.99–3.34 Å
Mg ×4; neighbours 12 Zn at 3.02–3.08 Å, 4 Mg at 3.15–3.20 Å
Mg ×4; neighbours 12 Zn at 3.02–3.06 Å, 4 Mg at 3.17–3.20 Å
Mg ×4; neighbours 12 Zn at 3.02–3.07 Å, 4 Mg at 3.18–3.19 Å
Mg ×4; neighbours 12 Zn at 3.03–3.06 Å, 4 Mg at 3.17–3.20 Å
Mg ×4; neighbours 7 Mg at 2.81–3.43 Å, 6 Zn at 2.84–2.88 Å
Mg ×4; neighbours 12 Zn at 3.02–3.06 Å, 4 Mg at 3.16–3.18 Å
Zn ×4; neighbours 6 Zn at 2.59–2.64 Å, 6 Mg at 3.03 Å
Zn ×4; neighbours 5 Zn at 2.59–2.66 Å, 7 Mg at 2.88–3.10 Å
Zn ×4; neighbours 6 Zn at 2.61–2.62 Å, 6 Mg at 3.02–3.07 Å
Zn ×8; neighbours 5 Zn at 2.58–2.60 Å, 7 Mg at 2.87–3.16 Å
Zn ×8; neighbours 6 Zn at 2.55–2.64 Å, 6 Mg at 2.95–3.08 Å
Zn ×4; neighbours 6 Zn at 2.59–2.61 Å, 6 Mg at 3.04–3.07 Å
Zn ×4; neighbours 6 Zn at 2.55–2.66 Å, 6 Mg at 3.03–3.06 Å
Zn ×8; neighbours 6 Zn at 2.55–2.65 Å, 6 Mg at 3.01–3.06 Å
Zn ×4; neighbours 6 Zn at 2.61–2.66 Å, 6 Mg at 2.91–3.04 Å
Zn ×4; neighbours 6 Zn at 2.60–2.62 Å, 6 Mg at 3.04–3.06 Å
Zn ×4; neighbours 6 Zn at 2.55–2.68 Å, 6 Mg at 3.02–3.07 Å
Zn ×8; neighbours 6 Zn at 2.46–2.71 Å, 6 Mg at 2.84–3.09 Å
Zn ×4; neighbours 6 Zn at 2.58–2.66 Å, 6 Mg at 2.95–3.04 Å
Zn ×2; neighbours 6 Zn at 2.62–2.64 Å, 6 Mg at 2.95–3.04 Å
Volume 184.1 Å³ per formula unit, formation energy -28 kcal/mol

---

### MgZn2
Space group C2/m (No. 12), 12 atoms in the conventional cell
Cell: a = 10.376 Å, b = 2.911 Å, c = 7.115 Å, β = 109.62 °
Mg ×4; neighbours 8 Zn at 2.84–2.99 Å, 5 Mg at 2.91–3.31 Å
Zn ×4; neighbours 9 Zn at 2.73–2.92 Å, 3 Mg at 2.91–2.99 Å
Zn ×4; neighbours 6 Zn at 2.73–2.91 Å, 5 Mg at 2.84–2.92 Å
Volume 50.6 Å³ per formula unit, formation energy -1 kcal/mol

---

### MgZn2
Space group Cmcm (No. 63), 12 atoms in the conventional cell
Cell: a = 4.215 Å, b = 9.631 Å, c = 5.081 Å
Mg ×4; neighbours 11 Zn at 2.83–3.21 Å, 4 Mg at 3.37 Å
Zn ×4; neighbours 6 Zn at 2.59–3.01 Å, 5 Mg at 2.83–2.87 Å
Zn ×4; neighbours 6 Zn at 2.54–2.59 Å, 6 Mg at 3.03–3.21 Å
Volume 51.6 Å³ per formula unit, formation energy -4 kcal/mol